# Relaxed crystal structures (calculated, ±0.05 eV/atom)

### AgFeN
Space group P2_1/m (No. 11), 12 atoms in the conventional cell
Cell: a = 6.494 Å, b = 2.887 Å, c = 7.920 Å, β = 99.96 °
Fe ×2; neighbours 3 N at 1.87 Å, 2 Fe at 2.49 Å
Fe ×2; neighbours 4 N at 1.81–1.92 Å, 2 Fe at 2.45 Å
Ag ×2; neighbours 3 N at 2.48–2.81 Å
Ag ×2; neighbours 1 N at 2.32 Å
N ×2; neighbours 3 Fe at 1.84–1.92 Å, 2 Ag at 2.32–2.48 Å
N ×2; neighbours 4 Fe at 1.81–1.88 Å, 2 Ag at 2.81 Å
Volume 36.6 Å³ per formula unit, formation energy 0.357 eV/atom

---

### AgFeSbN6S4
Space group P1 (No. 1), 26 atoms in the conventional cell
Cell: a = 7.037 Å, b = 9.186 Å, c = 9.996 Å, α = 116.76 °, β = 103.67 °, γ = 91.54 °
Fe ×1; neighbours 2 N at 1.85–2.01 Å, 2 S at 2.32–2.42 Å
Fe ×1; neighbours 2 N at 1.68–1.76 Å, 3 S at 2.27–2.34 Å
Ag ×1; neighbours 2 S at 2.37–2.40 Å, 1 N at 2.75 Å
Ag ×1; neighbours 1 N at 2.18 Å, 2 S at 2.47–2.58 Å
Sb ×1; neighbours 1 N at 1.97 Å, 2 S at 2.51–2.54 Å
Sb ×1; neighbours 1 N at 2.04 Å, 1 S at 2.26 Å
S ×1; neighbours 1 Fe at 2.32 Å, 1 Ag at 2.37 Å, 1 Sb at 2.51 Å
S ×1; neighbours 1 N at 1.52 Å
S ×1; neighbours 1 N at 1.56 Å, 1 Fe at 2.42 Å
S ×1; neighbours 1 Sb at 2.26 Å, 1 Ag at 2.58 Å
S ×1; neighbours 1 S at 2.08 Å, 1 Sb at 2.54 Å
S ×1; neighbours 1 S at 2.05 Å, 1 Fe at 2.34 Å, 1 Ag at 2.47 Å
S ×1; neighbours 1 S at 2.05 Å, 1 Fe at 2.27 Å, 1 Ag at 2.40 Å
S ×1; neighbours 1 N at 1.66 Å, 1 S at 2.08 Å, 1 Fe at 2.31 Å
N ×1; neighbours 1 N at 1.10 Å, 1 Ag at 2.75 Å
N ×1; neighbours 1 N at 1.10 Å
N ×1; neighbours 1 N at 1.10 Å
N ×1; neighbours 1 N at 1.10 Å
N ×1; neighbours 1 N at 1.10 Å
N ×1; neighbours 1 N at 1.10 Å
N ×1; neighbours 1 N at 1.10 Å
N ×1; neighbours 1 N at 1.10 Å
N ×1; neighbours 1 Fe at 1.85 Å, 1 Sb at 1.97 Å, 1 Ag at 2.18 Å
N ×1; neighbours 1 S at 1.56 Å, 1 Fe at 1.76 Å
N ×1; neighbours 1 S at 1.52 Å, 1 Fe at 1.68 Å
N ×1; neighbours 1 S at 1.66 Å, 1 Fe at 2.01 Å, 1 Sb at 2.04 Å
Volume 277.0 Å³ per formula unit, formation energy 0.233 eV/atom